Relaxed crystal structures (computed, from a machine-learned potential, ±0.05 eV/atom)

### Li2Co3TeO8
Space group P-1 (No. 2), 14 atoms in the conventional cell
Cell: a = 5.773 Å, b = 5.817 Å, c = 5.911 Å, α = 118.74 °, β = 118.80 °, γ = 90.25 °
Li ×1; neighbours 6 O at 2.08–2.27 Å
Li ×1; neighbours 6 O at 2.05–2.19 Å
Co ×1; neighbours 6 O at 1.91–1.94 Å
Co ×1; neighbours 6 O at 2.03–2.15 Å
Co ×1; neighbours 6 O at 1.87–2.25 Å
Te ×1; neighbours 6 O at 1.92–1.94 Å
O ×2; neighbours 3 Co at 1.87–2.03 Å, 2 Li at 2.12–2.27 Å
O ×2; neighbours 1 Te at 1.92 Å, 2 Co at 1.93–2.15 Å, 1 Li at 2.19 Å
O ×2; neighbours 1 Te at 1.92 Å, 2 Co at 1.94–2.25 Å, 1 Li at 2.08 Å
O ×2; neighbours 1 Te at 1.94 Å, 2 Co at 1.97–2.08 Å, 2 Li at 2.05–2.14 Å
Volume 145.1 Å³ per formula unit, formation energy -1.455 eV/atom

### Pb2MnWO6
Space group R3 (No. 146), 30 atoms in the conventional cell
Cell: a = 5.737 Å, c = 13.918 Å
Mn ×3; neighbours 6 O at 2.09–2.27 Å
Pb ×3; neighbours 6 O at 2.43–2.66 Å
Pb ×3; neighbours 6 O at 2.54–2.61 Å
W ×3; neighbours 6 O at 1.87–2.00 Å
O ×9; neighbours 1 W at 1.87 Å, 1 Mn at 2.27 Å, 2 Pb at 2.61–2.66 Å
O ×9; neighbours 1 W at 2.00 Å, 1 Mn at 2.09 Å, 2 Pb at 2.43–2.54 Å
Volume 132.2 Å³ per formula unit, formation energy -1.820 eV/atom
Same arrangement of atoms: Ca2MnWO6

### K2HNS2O6
Space group P1 (No. 1), 24 atoms in the conventional cell
Cell: a = 7.106 Å, b = 7.115 Å, c = 7.368 Å, α = 86.33 °, β = 88.69 °, γ = 67.57 °
K ×1; neighbours 7 O at 2.71–2.95 Å
K ×1; neighbours 8 O at 2.72–2.98 Å, 1 N at 3.33 Å
K ×1; neighbours 7 O at 2.58–2.88 Å
K ×1; neighbours 8 O at 2.67–3.42 Å, 2 N at 3.28–3.59 Å
H ×1; neighbours 1 N at 1.02 Å
H ×1; neighbours 1 N at 1.02 Å
S ×1; neighbours 3 O at 1.44 Å, 1 N at 1.67 Å
S ×1; neighbours 3 O at 1.44 Å, 1 N at 1.69 Å
S ×1; neighbours 3 O at 1.44 Å, 1 N at 1.67 Å
S ×1; neighbours 3 O at 1.44 Å, 1 N at 1.69 Å
N ×1; neighbours 1 H at 1.02 Å, 2 S at 1.67 Å, 2 K at 3.33–3.59 Å
N ×1; neighbours 1 H at 1.02 Å, 2 S at 1.67–1.69 Å, 1 K at 3.28 Å
O ×1; neighbours 1 S at 1.46 Å, 3 K at 2.73–2.90 Å
O ×1; neighbours 1 S at 1.44 Å, 1 K at 2.71 Å
O ×1; neighbours 1 S at 1.45 Å, 3 K at 2.87–2.98 Å
O ×1; neighbours 1 S at 1.45 Å, 3 K at 2.72–2.95 Å
O ×1; neighbours 1 S at 1.45 Å, 3 K at 2.81–3.01 Å
O ×1; neighbours 1 S at 1.45 Å, 2 K at 2.72–2.74 Å
O ×1; neighbours 1 S at 1.44 Å, 2 K at 2.67–2.74 Å
O ×1; neighbours 1 S at 1.44 Å, 2 K at 2.58–2.81 Å
O ×1; neighbours 1 S at 1.45 Å, 3 K at 2.72–3.42 Å
O ×1; neighbours 1 S at 1.45 Å, 3 K at 2.66–2.90 Å
O ×1; neighbours 1 S at 1.44 Å, 2 K at 2.80–2.88 Å
O ×1; neighbours 1 S at 1.45 Å, 3 K at 2.67–2.80 Å
Volume 171.8 Å³ per formula unit, formation energy -1.569 eV/atom

### NaCeAgTe4
Space group P4/nmm (No. 129), 14 atoms in the conventional cell
Cell: a = 4.385 Å, c = 20.427 Å
Na ×2; neighbours 8 Te at 3.21–3.64 Å, 4 Ag at 3.47 Å
Ce ×2; neighbours 9 Te at 3.23–3.34 Å, 4 Ce at 4.38 Å
Ag ×2; neighbours 4 Te at 2.87 Å, 4 Ag at 3.10 Å, 4 Na at 3.47 Å
Te ×4; neighbours 4 Te at 3.10 Å, 2 Ce at 3.34 Å, 2 Na at 3.64 Å
Te ×2; neighbours 5 Ce at 3.23–3.28 Å
Te ×2; neighbours 4 Ag at 2.87 Å, 4 Na at 3.21 Å
Volume 196.4 Å³ per formula unit, formation energy -0.960 eV/atom

### LaAgPb
Space group P6_3mc (No. 186), 6 atoms in the conventional cell
Cell: a = 4.839 Å, c = 7.791 Å
La ×2; neighbours 6 Ag at 3.21–3.63 Å, 6 Pb at 3.28–3.55 Å, 8 La at 3.90–4.84 Å
Ag ×2; neighbours 4 Pb at 2.86–3.29 Å, 6 La at 3.21–3.63 Å
Pb ×2; neighbours 4 Ag at 2.86–3.29 Å, 6 La at 3.28–3.55 Å
Volume 79.0 Å³ per formula unit, formation energy -0.633 eV/atom
Same arrangement of atoms: UAuSn, DyAuGe, HoAgSn, YbZnSn

### Ho2P4O13
Space group C222_1 (No. 20), 76 atoms in the conventional cell
Cell: a = 7.006 Å, b = 17.244 Å, c = 8.551 Å
Ho ×8; neighbours 7 O at 2.20–2.50 Å
P ×8; neighbours 4 O at 1.49–1.61 Å
P ×8; neighbours 4 O at 1.48–1.58 Å
O ×4; neighbours 2 P at 1.57 Å
O ×8; neighbours 1 P at 1.53 Å, 2 Ho at 2.34–2.50 Å
O ×8; neighbours 1 P at 1.49 Å, 1 Ho at 2.20 Å
O ×8; neighbours 1 P at 1.52 Å, 2 Ho at 2.32–2.36 Å
O ×8; neighbours 1 P at 1.48 Å, 1 Ho at 2.22 Å
O ×8; neighbours 2 P at 1.58–1.61 Å
O ×8; neighbours 1 P at 1.48 Å, 1 Ho at 2.23 Å
Volume 258.3 Å³ per formula unit, formation energy -3.023 eV/atom

### SnBrF
Space group P2_1 (No. 4), 6 atoms in the conventional cell
Cell: a = 4.297 Å, b = 4.211 Å, c = 7.605 Å, β = 90.55 °
Sn ×2; neighbours 2 F at 2.21 Å, 4 Br at 2.73–3.58 Å
Br ×2; neighbours 4 Sn at 2.73–3.58 Å
F ×2; neighbours 2 Sn at 2.21 Å
Volume 68.8 Å³ per formula unit, formation energy -1.607 eV/atom

### Pd3Sb2Te4
Space group P1 (No. 1), 36 atoms in the conventional cell
Cell: a = 6.536 Å, b = 6.536 Å, c = 19.598 Å, α = 89.99 °, β = 89.99 °, γ = 90.00 °
Sb ×1; neighbours 3 Pd at 2.67–2.69 Å, 1 Te at 2.87 Å
Sb ×1; neighbours 3 Pd at 2.68 Å, 1 Te at 2.87 Å
Sb ×1; neighbours 3 Pd at 2.67–2.69 Å, 1 Te at 2.87 Å
Sb ×1; neighbours 3 Pd at 2.68 Å, 1 Te at 2.87 Å
Sb ×1; neighbours 3 Pd at 2.67–2.69 Å, 1 Te at 2.87 Å
Sb ×1; neighbours 3 Pd at 2.68–2.70 Å, 1 Te at 2.87 Å
Sb ×1; neighbours 3 Pd at 2.67–2.69 Å, 1 Te at 2.88 Å
Sb ×1; neighbours 3 Pd at 2.67 Å, 1 Te at 2.87 Å
Te ×1; neighbours 3 Pd at 2.69–2.71 Å, 1 Te at 2.94 Å
Te ×1; neighbours 3 Pd at 2.69 Å, 1 Te at 2.96 Å
Te ×1; neighbours 3 Pd at 2.69 Å, 1 Te at 2.96 Å
Te ×1; neighbours 3 Pd at 2.69 Å, 1 Te at 2.95 Å
Te ×1; neighbours 3 Pd at 2.72 Å, 1 Sb at 2.87 Å
Te ×1; neighbours 3 Pd at 2.72 Å, 1 Sb at 2.87 Å
Te ×1; neighbours 3 Pd at 2.72–2.74 Å, 1 Sb at 2.87 Å
Te ×1; neighbours 3 Pd at 2.72 Å, 1 Sb at 2.87 Å
Te ×1; neighbours 3 Pd at 2.72 Å, 1 Sb at 2.87 Å
Te ×1; neighbours 3 Pd at 2.73–2.75 Å, 1 Sb at 2.87 Å
Te ×1; neighbours 3 Pd at 2.70–2.74 Å, 1 Sb at 2.88 Å
Te ×1; neighbours 3 Pd at 2.72 Å, 1 Sb at 2.87 Å
Te ×1; neighbours 3 Pd at 2.70 Å, 1 Te at 2.94 Å
Te ×1; neighbours 3 Pd at 2.70 Å, 1 Te at 2.96 Å
Te ×1; neighbours 3 Pd at 2.69 Å, 1 Te at 2.96 Å
Te ×1; neighbours 3 Pd at 2.70 Å, 1 Te at 2.95 Å
Pd ×1; neighbours 2 Sb at 2.68 Å, 4 Te at 2.70–2.73 Å
Pd ×1; neighbours 2 Sb at 2.68 Å, 4 Te at 2.70–2.73 Å
Pd ×1; neighbours 1 Sb at 2.70 Å, 5 Te at 2.70–2.75 Å
Pd ×1; neighbours 2 Sb at 2.68 Å, 4 Te at 2.70–2.74 Å
Pd ×1; neighbours 2 Sb at 2.68 Å, 4 Te at 2.70–2.74 Å
Pd ×1; neighbours 1 Sb at 2.69 Å, 5 Te at 2.70–2.74 Å
Pd ×1; neighbours 2 Sb at 2.68 Å, 4 Te at 2.69–2.74 Å
Pd ×1; neighbours 2 Sb at 2.68 Å, 4 Te at 2.69–2.74 Å
Pd ×1; neighbours 2 Sb at 2.68 Å, 4 Te at 2.69–2.74 Å
Pd ×1; neighbours 2 Sb at 2.67 Å, 4 Te at 2.69–2.73 Å
Pd ×1; neighbours 3 Sb at 2.67 Å, 3 Te at 2.72 Å
Pd ×1; neighbours 3 Sb at 2.67 Å, 3 Te at 2.72 Å
Volume 209.3 Å³ per formula unit, formation energy -0.388 eV/atom


Relaxed crystal structure (±1.2 kcal/mol per atom)

### AlCrN2
Space group I-42d (No. 122), 16 atoms in the conventional cell
Cell: a = 4.452 Å, c = 8.755 Å
Al ×4; neighbours 4 N at 1.88 Å
Cr ×4; neighbours 4 N at 1.95 Å
N ×8; neighbours 2 Al at 1.88 Å, 2 Cr at 1.95 Å
Volume 43.4 Å³ per formula unit, formation energy -73 kcal/mol